## Crystal structure (calculated, machine-learned potential, ±0.05 eV/atom)

### NiH20N2Se2O14
Space group P2_1/c (No. 14), 78 atoms in the conventional cell
Cell: a = 6.370 Å, b = 12.435 Å, c = 9.195 Å, β = 106.36 °
Ni ×2 at 0.5000 0.5000 0.5000; neighbours 6 O at 2.03–2.07 Å
H ×4 at 0.6938 0.8269 0.5765; neighbours 1 N at 1.03 Å
H ×4 at 0.8828 0.7884 0.7381; neighbours 1 N at 1.02 Å
H ×4 at 0.9513 0.8125 0.5777; neighbours 1 N at 1.03 Å
H ×4 at 0.8789 0.9150 0.6747; neighbours 1 N at 1.03 Å
H ×4 at 0.8129 0.5817 0.7137; neighbours 1 O at 0.98 Å
H ×4 at 0.5976 0.6170 0.7521; neighbours 1 O at 0.97 Å
H ×4 at 0.4455 0.5946 0.2413; neighbours 1 O at 0.98 Å
H ×4 at 0.5058 0.6846 0.3649; neighbours 1 O at 0.98 Å
H ×4 at 0.8341 0.4474 0.4070; neighbours 1 O at 0.98 Å
H ×4 at 0.8227 0.3597 0.5245; neighbours 1 O at 0.98 Å
Se ×4 at 0.2359 0.6287 0.9158; neighbours 4 O at 1.62–1.65 Å
N ×4 at 0.8517 0.8354 0.6431; neighbours 4 H at 1.02 Å
O ×4 at 0.0748 0.7298 0.9289; neighbours 1 Se at 1.65 Å
O ×4 at 0.2867 0.5561 0.0685; neighbours 1 Se at 1.62 Å
O ×4 at 0.1053 0.5554 0.7697; neighbours 1 Se at 1.64 Å
O ×4 at 0.4623 0.6772 0.8895; neighbours 1 Se at 1.64 Å
O ×4 at 0.6619 0.6050 0.6690; neighbours 2 H at 0.97 Å, 1 Ni at 2.07 Å
O ×4 at 0.5394 0.6106 0.3435; neighbours 2 H at 0.98 Å, 1 Ni at 2.06 Å
O ×4 at 0.7938 0.4358 0.5007; neighbours 2 H at 0.98 Å, 1 Ni at 2.03 Å
Volume 349.4 Å³ per formula unit, formation energy -0.958 eV/atom

NiH20N2Se2O14
Space group P-1 (No. 2), 78 atoms in the conventional cell
Cell: a = 7.180 Å, b = 8.675 Å, c = 14.228 Å, α = 89.82 °, β = 89.94 °, γ = 69.23 °
Ni ×1 at 0.5000 0.0000 0.5000; neighbours 4 O at 1.85–2.12 Å
Ni ×1 at 0.0000 0.0000 0.0000; neighbours 4 O at 1.85–2.12 Å
H ×2 at 0.5890 0.7707 0.2502; neighbours 1 N at 1.02 Å
H ×2 at 0.9057 0.2246 0.7497; neighbours 1 N at 1.02 Å
H ×2 at 0.4792 0.6427 0.2206; neighbours 1 N at 1.01 Å
H ×2 at 0.0256 0.3462 0.7219; neighbours 1 N at 1.01 Å
H ×2 at 0.7202 0.5800 0.2165; neighbours 1 N at 1.02 Å
H ×2 at 0.7842 0.4179 0.7168; neighbours 1 N at 1.02 Å
H ×2 at 0.5840 0.7610 0.0937; neighbours 1 O at 1.00 Å
H ×2 at 0.9160 0.2380 0.5932; neighbours 1 O at 1.00 Å
H ×2 at 0.5077 0.6083 0.4112; neighbours 1 H at 0.74 Å
H ×2 at 0.9931 0.3907 0.9101; neighbours 1 H at 0.74 Å
H ×2 at 0.2184 0.9684 0.4219; neighbours 1 O at 0.97 Å
H ×2 at 0.2813 0.0315 0.9211; neighbours 1 O at 0.97 Å
H ×2 at 0.7200 0.1782 0.4721; neighbours 1 O at 1.00 Å
H ×2 at 0.7783 0.8235 0.9725; neighbours 1 O at 1.00 Å
H ×2 at 0.9308 0.5711 0.0855; neighbours 1 H at 0.74 Å
H ×2 at 0.5707 0.4288 0.5861; neighbours 1 H at 0.74 Å
H ×2 at 0.9620 0.8472 0.4985; neighbours 1 O at 0.97 Å
H ×2 at 0.5389 0.1521 0.9974; neighbours 1 O at 0.97 Å
H ×2 at 0.7320 0.9399 0.6962; neighbours 1 O at 1.02 Å
H ×2 at 0.7671 0.0617 0.1964; neighbours 1 O at 1.02 Å
Se ×2 at 0.6646 0.2435 0.3198; neighbours 3 O at 1.62–1.80 Å
Se ×2 at 0.8335 0.7587 0.8203; neighbours 3 O at 1.62–1.80 Å
N ×2 at 0.5945 0.6795 0.2045; neighbours 3 H at 1.01 Å
N ×2 at 0.9063 0.3155 0.7047; neighbours 3 H at 1.01 Å
O ×2 at 0.4444 0.3418 0.2784; neighbours 1 Se at 1.62 Å
O ×2 at 0.0537 0.6605 0.7790; neighbours 1 Se at 1.62 Å
O ×2 at 0.6163 0.1628 0.4304; neighbours 1 H at 1.00 Å, 1 Se at 1.80 Å, 1 Ni at 2.12 Å
O ×2 at 0.8818 0.8392 0.9306; neighbours 1 H at 1.00 Å, 1 Se at 1.80 Å, 1 Ni at 2.12 Å
O ×2 at 0.9096 0.1825 0.5324; neighbours 2 H at 0.97–1.00 Å
O ×2 at 0.5895 0.8187 0.0333; neighbours 2 H at 0.97–1.00 Å
O ×2 at 0.7384 0.0520 0.2660; neighbours 1 H at 1.02 Å, 1 Se at 1.74 Å
O ×2 at 0.7596 0.9502 0.7658; neighbours 1 H at 1.02 Å, 1 Se at 1.74 Å
O ×2 at 0.8069 0.6302 0.4690; neighbours 1 O at 1.21 Å
O ×2 at 0.6931 0.3695 0.9680; neighbours 1 O at 1.21 Å
O ×2 at 0.7047 0.9608 0.5865; neighbours 1 H at 0.97 Å, 1 Ni at 1.85 Å
O ×2 at 0.7959 0.0392 0.0869; neighbours 1 H at 0.97 Å, 1 Ni at 1.85 Å
O ×2 at 0.8126 0.5874 0.5500; neighbours 1 O at 1.21 Å
O ×2 at 0.6896 0.4128 0.0487; neighbours 1 O at 1.21 Å
Volume 414.3 Å³ per formula unit, formation energy -0.629 eV/atom